Median bond lengths in relaxed crystals (calculated)

bond  neighbours  average length, median (Å)  average length, middle 80% (Å)  crystals  example
Ge–F  3           1.90                        1.83–1.96                       6         GeF2
Ge–F  4           1.68                        1.68–1.68                       5         GeN2F5
Ge–F  6           1.79                        1.79–1.81                       31        Tl3GeF7

* * *

bond: Hf(IV)–F, Hf(IV)–F, Hf(IV)–F
neighbours: 6, 7, 8
average length, median (Å): 2.00, 2.05, 2.11
average length, middle 80% (Å): 2.00–2.00, 2.04–2.07, 2.09–2.11
crystals: 7, 6, 5
example: NdHfF7, LaHf2F11, BaHfF6

* * *

| bond | neighbours | average length, median (Å) | average length, middle 80% (Å) | crystals | example |
| --- | --- | --- | --- | --- | --- |
| Si(II)–O | 3 | 1.75 | 1.69–1.77 | 5 | Mg14CdSiO16 |